# Relaxed crystal structures (calculated, ±3 kJ/mol per atom)

LiMg14SbO16
Space group P4mm (No. 99), 32 atoms in the conventional cell
Cell: a = 8.456 Å, c = 4.304 Å
Li ×1 at 0.5000 0.5000 0.9943; neighbours 6 O at 2.15–2.17 Å
Mg ×2 at 0.5000 0.0000 0.9981; neighbours 6 O at 2.04–2.16 Å
Mg ×4 at 0.5000 0.7422 0.4951; neighbours 6 O at 2.05–2.18 Å
Mg ×4 at 0.0000 0.7374 0.5038; neighbours 6 O at 2.01–2.25 Å
Mg ×4 at 0.7384 0.7384 0.9959; neighbours 6 O at 2.02–2.21 Å
Sb ×1 at 0.0000 0.0000 0.0308; neighbours 6 O at 1.91–2.40 Å
O ×4 at 0.7570 0.5000 0.9951; neighbours 5 Mg at 2.02–2.16 Å, 1 Li at 2.17 Å
O ×4 at 0.7407 0.0000 0.9921; neighbours 5 Mg at 2.04–2.21 Å, 1 Sb at 2.20 Å
O ×4 at 0.7525 0.7525 0.4941; neighbours 6 Mg at 2.10–2.17 Å
O ×1 at 0.5000 0.5000 0.4956; neighbours 4 Mg at 2.05 Å, 2 Li at 2.15 Å
O ×2 at 0.5000 0.0000 0.4952; neighbours 6 Mg at 2.01–2.18 Å
O ×1 at 0.0000 0.0000 0.5882; neighbours 2 Sb at 1.91–2.40 Å, 4 Mg at 2.25 Å
Volume 307.8 Å³ per formula unit, formation energy -8836 kJ/mol

ZnV3P3O13
Space group P2_1/m (No. 11), 40 atoms in the conventional cell
Cell: a = 7.254 Å, b = 6.251 Å, c = 10.593 Å, β = 100.47 °
V ×2 at 0.3608 0.7500 0.2032; neighbours 6 O at 1.88–2.09 Å
V ×2 at 0.7706 0.7500 0.4472; neighbours 5 O at 1.88–2.04 Å
V ×2 at 0.0000 0.0000 0.0000; neighbours 6 O at 1.98–2.07 Å
Zn ×2 at 0.6123 0.2500 0.1393; neighbours 5 O at 1.95–2.30 Å
P ×2 at 0.2255 0.7500 0.4829; neighbours 4 O at 1.52–1.54 Å
P ×2 at 0.7241 0.7500 0.7691; neighbours 4 O at 1.49–1.56 Å
P ×2 at 0.3065 0.2500 0.8760; neighbours 4 O at 1.51–1.54 Å
O ×2 at 0.3482 0.2500 0.7410; neighbours 1 P at 1.51 Å, 2 V at 2.02–2.09 Å
O ×4 at 0.7284 0.0530 0.4319; neighbours 1 P at 1.53 Å, 1 V at 1.92 Å
O ×2 at 0.7802 0.7500 0.6404; neighbours 1 P at 1.49 Å, 1 V at 2.04 Å
O ×4 at 0.2090 0.0388 0.8994; neighbours 1 P at 1.54 Å, 1 V at 2.02 Å, 1 Zn at 2.30 Å
O ×2 at 0.6520 0.2500 0.6197; neighbours 1 P at 1.52 Å, 1 V at 1.89 Å
O ×2 at 0.8727 0.2500 0.9089; neighbours 3 V at 1.88–1.98 Å
O ×2 at 0.0181 0.7500 0.4171; neighbours 1 P at 1.54 Å, 1 V at 1.88 Å
O ×4 at 0.5975 0.5647 0.7970; neighbours 1 P at 1.54 Å, 1 V at 1.99 Å, 1 Zn at 2.12 Å
O ×2 at 0.5066 0.2500 0.9563; neighbours 1 P at 1.54 Å, 1 Zn at 1.95 Å, 1 V at 2.09 Å
O ×2 at 0.0990 0.2500 0.1225; neighbours 1 P at 1.56 Å, 2 V at 2.07 Å
Volume 236.2 Å³ per formula unit, formation energy -4773 kJ/mol

CuN6Br2
Space group P1 (No. 1), 9 atoms in the conventional cell
Cell: a = 5.609 Å, b = 5.739 Å, c = 6.076 Å, α = 101.16 °, β = 109.75 °, γ = 99.39 °
Cu ×1 at 0.9165 0.8648 0.8942; neighbours 2 N at 1.96–2.00 Å, 1 Br at 2.34 Å
Br ×1 at 0.7716 0.5556 0.5318; neighbours 1 Cu at 2.34 Å, 2 Br at 2.80–2.82 Å
Br ×1 at 0.2534 0.5230 0.5016; neighbours 2 Br at 2.80–2.82 Å
N ×1 at 0.4650 0.1285 0.8024; neighbours 2 N at 1.20–1.53 Å
N ×1 at 0.6459 0.2879 0.9521; neighbours 2 N at 1.20–1.53 Å
N ×1 at 0.4208 0.7320 0.0925; neighbours 2 N at 1.20–1.55 Å
N ×1 at 0.5804 0.0018 0.1770; neighbours 3 N at 1.43–1.55 Å
N ×1 at 0.6623 0.0323 0.9828; neighbours 3 N at 1.43–1.53 Å, 1 Cu at 2.00 Å
N ×1 at 0.2842 0.8740 0.0657; neighbours 2 N at 1.20–1.55 Å, 1 Cu at 1.96 Å
Volume 175.0 Å³ per formula unit, formation energy 986 kJ/mol

MgN2O12
Space group P1 (No. 1), 30 atoms in the conventional cell
Cell: a = 7.121 Å, b = 7.626 Å, c = 8.633 Å, α = 92.94 °, β = 104.61 °, γ = 96.66 °
Mg ×1 at 0.2354 0.1489 0.0884; neighbours 6 O at 2.04–2.37 Å
Mg ×1 at 0.1083 0.3290 0.6312; neighbours 6 O at 2.03–2.36 Å
N ×1 at 0.0859 0.2830 0.2881; neighbours 3 O at 1.24 Å
N ×1 at 0.3369 0.1273 0.7822; neighbours 3 O at 1.19–1.32 Å
N ×1 at 0.1084 0.6347 0.7262; neighbours 3 O at 1.21–1.28 Å
N ×1 at 0.5561 0.0650 0.1987; neighbours 3 O at 1.21–1.28 Å
O ×1 at 0.8489 0.8343 0.9874; neighbours 1 O at 1.20 Å
O ×1 at 0.4900 0.4786 0.4646; neighbours 1 O at 1.21 Å
O ×1 at 0.9224 0.9832 0.9814; neighbours 1 O at 1.20 Å, 1 Mg at 2.37 Å
O ×1 at 0.5584 0.6326 0.4910; neighbours 1 O at 1.21 Å
O ×1 at 0.7452 0.3803 0.9227; neighbours 1 O at 1.21 Å
O ×1 at 0.8107 0.1439 0.6066; neighbours 1 O at 1.20 Å, 1 Mg at 2.36 Å
O ×1 at 0.4028 0.5658 0.0799; neighbours 1 O at 1.21 Å
O ×1 at 0.1167 0.7491 0.3172; neighbours 1 O at 1.21 Å
O ×1 at 0.5742 0.6166 0.1379; neighbours 1 O at 1.21 Å
O ×1 at 0.0035 0.7638 0.3987; neighbours 1 O at 1.21 Å
O ×1 at 0.6181 0.4454 0.8330; neighbours 1 O at 1.21 Å
O ×1 at 0.7610 0.9869 0.6026; neighbours 1 O at 1.20 Å
O ×1 at 0.0279 0.3617 0.3930; neighbours 1 N at 1.24 Å, 1 Mg at 2.03 Å
O ×1 at 0.2129 0.1945 0.8518; neighbours 1 N at 1.32 Å, 2 Mg at 2.06–2.21 Å
O ×1 at 0.2603 0.5800 0.6991; neighbours 1 N at 1.27 Å, 1 Mg at 2.07 Å
O ×1 at 0.4027 0.9514 0.1541; neighbours 1 N at 1.28 Å, 1 Mg at 2.04 Å
O ×1 at 0.0797 0.3460 0.1558; neighbours 1 N at 1.25 Å, 1 Mg at 2.11 Å
O ×1 at 0.4620 0.0486 0.8539; neighbours 1 N at 1.19 Å
O ×1 at 0.9598 0.5151 0.7044; neighbours 1 N at 1.28 Å, 1 Mg at 2.03 Å
O ×1 at 0.5267 0.2266 0.1849; neighbours 1 N at 1.28 Å, 1 Mg at 2.04 Å
O ×1 at 0.1547 0.1401 0.3102; neighbours 1 N at 1.25 Å, 1 Mg at 2.14 Å
O ×1 at 0.3097 0.1571 0.6372; neighbours 1 N at 1.25 Å, 1 Mg at 2.05 Å
O ×1 at 0.1029 0.7868 0.7685; neighbours 1 N at 1.21 Å
O ×1 at 0.7177 0.0239 0.2495; neighbours 1 N at 1.21 Å
Volume 224.5 Å³ per formula unit, formation energy -743 kJ/mol